Relaxed crystal structures (calculated, ±5 kJ/mol per atom)

Rb3Ti
Space group Pm-3m (No. 221), 4 atoms in the conventional cell
Cell: a = 6.229 Å
Rb ×3 at 0.0000 0.5000 0.5000; neighbours 8 Rb at 4.40 Å, 4 Ti at 4.40 Å
Ti ×1 at 0.0000 0.0000 0.0000; neighbours 12 Rb at 4.40 Å
Volume 241.7 Å³ per formula unit, formation energy 356 kJ/mol

Y6RhI10
Space group P-1 (No. 2), 17 atoms in the conventional cell
Cell: a = 7.563 Å, b = 9.451 Å, c = 9.514 Å, α = 107.69 °, β = 97.15 °, γ = 105.18 °
Y ×2 at 0.5271 0.2135 0.4137; neighbours 5 I at 3.02–3.22 Å
Y ×2 at 0.1435 0.3699 0.3300; neighbours 5 I at 3.00–3.23 Å
Y ×2 at 0.6148 0.5395 0.2544; neighbours 5 I at 3.09–3.20 Å
Rh ×1 at 0.5000 0.5000 0.5000
I ×2 at 0.1349 0.0346 0.2216; neighbours 2 Y at 3.00–3.02 Å
I ×2 at 0.2297 0.4100 0.0306; neighbours 3 Y at 3.09–3.20 Å
I ×2 at 0.7125 0.2315 0.1421; neighbours 3 Y at 3.10–3.23 Å
I ×2 at 0.0497 0.6893 0.4064; neighbours 4 Y at 3.17–3.19 Å
I ×2 at 0.4109 0.1248 0.6846; neighbours 3 Y at 3.10–3.22 Å
Volume 609.7 Å³ per formula unit, formation energy -2336 kJ/mol

YRhAu2
Space group I4/mmm (No. 139), 8 atoms in the conventional cell
Cell: a = 3.973 Å, c = 8.918 Å
Y ×2 at 0.0000 0.0000 0.5000; neighbours 4 Rh at 2.81 Å, 8 Au at 2.99 Å, 4 Y at 3.97 Å
Rh ×2 at 0.0000 0.0000 0.0000; neighbours 4 Y at 2.81 Å, 8 Au at 2.99 Å
Au ×4 at 0.0000 0.5000 0.2500; neighbours 4 Au at 2.81 Å, 4 Rh at 2.99 Å, 4 Y at 2.99 Å
Volume 70.4 Å³ per formula unit, formation energy -250 kJ/mol

CsAlH8N4
Space group P4/n (No. 85), 28 atoms in the conventional cell, origin choice 2
Cell: a = 7.438 Å, c = 5.244 Å
Cs ×2 at 0.2500 0.2500 0.7486; neighbours 12 N at 3.34–3.73 Å
Al ×2 at 0.7500 0.2500 0.0000; neighbours 4 N at 1.85 Å
H ×8 at 0.4290 0.7756 0.6000; neighbours 1 N at 1.01 Å
H ×8 at 0.5305 0.9114 0.8020; neighbours 1 N at 1.01 Å
N ×8 at 0.4197 0.8351 0.7732; neighbours 2 H at 1.01 Å, 1 Al at 1.85 Å, 3 Cs at 3.34–3.73 Å
Volume 145.1 Å³ per formula unit, formation energy -731 kJ/mol